# Relaxed crystal structures (calculated, machine-learned potential, ±0.05 eV/atom)

### Ca3MnH12S2O17
Space group P6_3/mmc (No. 194), 70 atoms in the conventional cell
Cell: a = 8.449 Å, c = 10.771 Å
Ca ×6 at 0.1514 0.3028 0.2500; neighbours 8 O at 2.33–2.61 Å
Mn ×2 at 0.0000 0.0000 0.5000; neighbours 6 O at 1.91 Å
H ×12 at 0.3123 0.1562 0.4415; neighbours 1 O at 0.97 Å
H ×12 at 0.8989 0.4495 0.3192; neighbours 1 O at 0.97 Å
S ×4 at 0.3333 0.6667 0.4746; neighbours 4 O at 1.47 Å
O ×4 at 0.3333 0.6667 0.6117; neighbours 1 S at 1.48 Å
O ×12 at 0.2382 0.4765 0.4313; neighbours 1 S at 1.47 Å, 1 Ca at 2.33 Å
O ×12 at 0.2034 0.1017 0.3895; neighbours 1 H at 0.97 Å, 1 Mn at 1.91 Å, 2 Ca at 2.47 Å
O ×6 at 0.9847 0.4924 0.2500; neighbours 2 H at 0.97 Å, 2 Ca at 2.61 Å
Volume 332.9 Å³ per formula unit, formation energy -1.815 eV/atom

---

### Ca2Mn3H3Si3O14
Space group P2_1/m (No. 11), 50 atoms in the conventional cell
Cell: a = 8.966 Å, b = 6.048 Å, c = 10.201 Å, β = 111.25 °
Ca ×2 at 0.7005 0.2500 0.8175; neighbours 7 O at 2.28–2.67 Å
Ca ×2 at 0.8322 0.2500 0.1852; neighbours 7 O at 2.28–2.62 Å
Mn ×2 at 0.0000 0.5000 0.5000; neighbours 6 O at 1.92–2.20 Å
Mn ×2 at 0.5000 0.5000 0.0000; neighbours 6 O at 1.89–2.20 Å
Mn ×2 at 0.5000 0.5000 0.5000; neighbours 6 O at 1.89–2.09 Å
Si ×2 at 0.1611 0.2500 0.9993; neighbours 4 O at 1.62–1.67 Å
Si ×2 at 0.2050 0.2500 0.3048; neighbours 4 O at 1.61–1.66 Å
Si ×2 at 0.3061 0.2500 0.6911; neighbours 4 O at 1.62–1.65 Å
H ×2 at 0.5781 0.2500 0.3352; neighbours 1 O at 0.98 Å
H ×2 at 0.9902 0.2500 0.7670; neighbours 1 O at 0.98 Å
H ×2 at 0.7936 0.2500 0.5182; neighbours 1 O at 0.99 Å
O ×2 at 0.5610 0.2500 0.1185; neighbours 2 Mn at 1.89 Å, 1 Ca at 2.28 Å
O ×4 at 0.1919 0.4671 0.6633; neighbours 1 Si at 1.63 Å, 1 Mn at 1.92 Å, 1 Ca at 2.37 Å
O ×2 at 0.9887 0.2500 0.8624; neighbours 1 H at 0.98 Å, 1 Si at 1.67 Å, 1 Ca at 2.46 Å
O ×4 at 0.3137 0.4710 0.3368; neighbours 1 Si at 1.62 Å, 1 Mn at 1.89 Å, 1 Ca at 2.28 Å
O ×2 at 0.4216 0.2500 0.6003; neighbours 1 Si at 1.62 Å, 2 Mn at 2.09 Å, 1 Ca at 2.67 Å
O ×2 at 0.4412 0.2500 0.8524; neighbours 1 Si at 1.65 Å, 2 Mn at 2.06 Å, 1 Ca at 2.48 Å
O ×2 at 0.0735 0.2500 0.3783; neighbours 1 Si at 1.61 Å, 2 Mn at 2.20 Å, 1 Ca at 2.34 Å
O ×2 at 0.0983 0.2500 0.1333; neighbours 2 Si at 1.66 Å, 1 Ca at 2.62 Å
O ×2 at 0.5987 0.2500 0.4358; neighbours 1 H at 0.98 Å, 2 Mn at 1.98 Å
O ×4 at 0.2558 0.4787 0.0005; neighbours 1 Si at 1.62 Å, 1 Mn at 2.20 Å, 2 Ca at 2.40 Å
O ×2 at 0.9121 0.2500 0.5655; neighbours 1 H at 0.99 Å, 2 Mn at 1.93 Å
Volume 257.8 Å³ per formula unit, formation energy -2.577 eV/atom

---

### Ca16HN8
Space group Pnnm (No. 58), 50 atoms in the conventional cell
Cell: a = 10.306 Å, b = 14.641 Å, c = 7.253 Å
Ca ×8 at 0.4828 0.6253 0.7194; neighbours 3 N at 2.44 Å
Ca ×4 at 0.2589 0.5133 0.5000; neighbours 3 N at 2.42–2.49 Å
Ca ×8 at 0.9887 0.3779 0.2263; neighbours 3 N at 2.43–2.48 Å
Ca ×4 at 0.2344 0.5149 0.0000; neighbours 3 N at 2.42 Å
Ca ×4 at 0.7703 0.2671 0.0000; neighbours 3 N at 2.42 Å
Ca ×4 at 0.7372 0.2647 0.5000; neighbours 3 N at 2.41–2.44 Å
H ×2 at 0.0000 0.5000 0.5000
N ×2 at 0.5000 0.5000 0.5000; neighbours 6 Ca at 2.44–2.49 Å
N ×4 at 0.0043 0.2518 0.0000; neighbours 6 Ca at 2.41–2.48 Å
N ×2 at 0.0000 0.5000 0.0000; neighbours 6 Ca at 2.43 Å
N ×8 at 0.7532 0.3768 0.7487; neighbours 6 Ca at 2.42–2.44 Å
Volume 547.2 Å³ per formula unit, formation energy -0.772 eV/atom

### CaHN
Space group I4mm (No. 107), 6 atoms in the conventional cell
Cell: a = 3.523 Å, c = 5.641 Å
Ca ×2 at 0.0000 0.0000 0.0507; neighbours 5 N at 2.30–2.54 Å
H ×2 at 0.5000 0.5000 0.1409; neighbours 1 N at 1.03 Å
N ×2 at 0.0000 0.0000 0.4586; neighbours 1 H at 1.03 Å, 5 Ca at 2.30–2.54 Å
Volume 35.0 Å³ per formula unit, formation energy -0.806 eV/atom

### Ca8H3N4
Space group P-1 (No. 2), 75 atoms in the conventional cell
Cell: a = 7.153 Å, b = 7.153 Å, c = 29.503 Å, α = 90.02 °, β = 96.94 °, γ = 119.98 °
Ca ×2 at 0.3164 0.6330 0.9466; neighbours 3 N at 2.39–2.42 Å
Ca ×2 at 0.4063 0.4479 0.8576; neighbours 3 N at 2.39–2.41 Å
Ca ×2 at 0.3146 0.1800 0.9482; neighbours 3 N at 2.41 Å
Ca ×2 at 0.7647 0.6335 0.9472; neighbours 3 N at 2.40–2.42 Å
Ca ×2 at 0.5144 0.2338 0.7477; neighbours 3 N at 2.41 Å
Ca ×2 at 0.4353 0.9692 0.8528; neighbours 3 N at 2.39–2.42 Å
Ca ×2 at 0.7936 0.1418 0.9424; neighbours 3 N at 2.40–2.41 Å
Ca ×2 at 0.8833 0.4165 0.8534; neighbours 3 N at 2.39–2.42 Å
Ca ×2 at 0.6064 0.0514 0.6576; neighbours 3 N at 2.39–2.41 Å
Ca ×2 at 0.5166 0.7827 0.7472; neighbours 3 N at 2.39–2.42 Å
Ca ×2 at 0.8857 0.9656 0.8518; neighbours 3 N at 2.41 Å
Ca ×2 at 0.9646 0.2309 0.7472; neighbours 3 N at 2.39–2.41 Å
Ca ×2 at 0.7142 0.8334 0.5476; neighbours 3 N at 2.42 Å
Ca ×2 at 0.6353 0.5698 0.6528; neighbours 3 N at 2.39–2.41 Å
Ca ×2 at 0.9935 0.7487 0.7424; neighbours 3 N at 2.39–2.42 Å
Ca ×2 at 0.0832 0.0177 0.6528; neighbours 3 N at 2.39–2.42 Å
Ca ×2 at 0.7168 0.3826 0.5472; neighbours 3 N at 2.39–2.42 Å
Ca ×2 at 0.8064 0.6512 0.4576; neighbours 3 N at 2.39–2.41 Å
Ca ×2 at 0.0858 0.5668 0.6523; neighbours 3 N at 2.41 Å
Ca ×2 at 0.1647 0.8304 0.5472; neighbours 3 N at 2.39–2.41 Å
H ×1 at 0.0000 0.0000 0.0000
H ×1 at 0.5000 0.0000 0.0000
H ×2 at 0.6997 0.5996 0.8000
H ×2 at 0.9000 0.2001 0.6000
H ×2 at 0.2002 0.1002 0.8000
H ×2 at 0.1000 0.8010 0.9000
H ×2 at 0.3000 0.4002 0.7000
H ×2 at 0.4000 0.7001 0.6000
H ×1 at 0.5000 0.0000 0.5000
N ×1 at 0.5000 0.5000 0.0000; neighbours 6 Ca at 2.41 Å
N ×2 at 0.5997 0.7980 0.8994; neighbours 6 Ca at 2.39–2.42 Å
N ×2 at 0.6003 0.2983 0.9005; neighbours 6 Ca at 2.39–2.42 Å
N ×2 at 0.3000 0.9002 0.7000; neighbours 6 Ca at 2.41 Å
N ×2 at 0.7000 0.1003 0.8000; neighbours 6 Ca at 2.41 Å
N ×2 at 0.7999 0.4002 0.6999; neighbours 6 Ca at 2.41 Å
N ×2 at 0.8000 0.9002 0.7000; neighbours 6 Ca at 2.39 Å
N ×2 at 0.1000 0.2976 0.9000; neighbours 6 Ca at 2.41 Å
N ×1 at 0.5000 0.5000 0.5000; neighbours 6 Ca at 2.41 Å
N ×2 at 0.9000 0.7002 0.6000; neighbours 6 Ca at 2.41 Å
N ×1 at 0.0000 0.0000 0.5000; neighbours 6 Ca at 2.41 Å
N ×1 at 0.0000 0.5000 0.5000; neighbours 6 Ca at 2.39 Å
Volume 258.9 Å³ per formula unit, formation energy -0.811 eV/atom

### Ca2HN
Space group Fd-3m (No. 227), 64 atoms in the conventional cell, origin choice 2
Cell: a = 10.064 Å
Ca ×32 at 0.2379 0.2379 0.2379; neighbours 3 N at 2.40 Å
H ×16 at 0.2500 0.2500 0.5000
N ×16 at 0.2500 0.7500 0.5000; neighbours 6 Ca at 2.40 Å
Volume 63.7 Å³ per formula unit, formation energy -0.848 eV/atom